# Relaxed crystal structures (calculated, ±5 kJ/mol per atom)

### K2ZnH4
Space group Pnma (No. 62), 28 atoms in the conventional cell
Cell: a = 7.648 Å, b = 5.742 Å, c = 10.119 Å
K ×4; neighbours 11 H at 2.76–3.40 Å
K ×4; neighbours 9 H at 2.68–3.04 Å
Zn ×4; neighbours 4 H at 1.65–1.67 Å
H ×8; neighbours 1 Zn at 1.66 Å, 5 K at 2.68–3.14 Å
H ×4; neighbours 1 Zn at 1.65 Å, 5 K at 2.76–3.40 Å
H ×4; neighbours 1 Zn at 1.67 Å, 5 K at 2.72–3.17 Å
Volume 111.1 Å³ per formula unit, formation energy -192 kJ/mol

---

### La2H5
Space group I4_1/amd (No. 141), 28 atoms in the conventional cell
Cell: a = 5.547 Å, c = 11.254 Å
La ×8; neighbours 11 H at 2.38–2.77 Å
H ×16; neighbours 4 La at 2.38–2.45 Å
H ×4; neighbours 6 La at 2.77 Å
Volume 86.6 Å³ per formula unit, formation energy -444 kJ/mol
Same arrangement of atoms: Nd2H5